## Mixtures of solids and their lowest-energy products at 0 K (computed, machine-learned potential)

3 Hg2F2 + W → 6 Hg + WF6   -330 ± 20 kJ/mol
FeF3 + Nd → Fe + NdF3   -703 ± 10 kJ/mol
CuCl2 + ScCl3: no products of lower energy found
YBr3 + FeBr3: no products of lower energy found
2 GaBr3 + 3 Zn → 2 Ga + 3 ZnBr2   -214 ± 20 kJ/mol
Hg2Cl2 + Ir: no products of lower energy found

3 DyBr3 + 2 Gd = 3 DyBr2 + Gd2Br3   -161 ± 30 kJ/mol
PBr5 + RbBr: no products of lower energy found
WTe2 + Ag2Te: no products of lower energy found